## Numbers of Te neighbours of Sb, 164 sites with Te alone (computed)

neighbours,share
3,29%
4,12%
5,14%
6,46%

* * *

## Numbers of I neighbours of Sc, 44 sites with I alone

neighbours  share
6           98%
5           2%

* * *

## Numbers of N neighbours of Sc, 85 sites with N alone

neighbours: 6, 4, 3, 5, 7, 8
share: 53%, 25%, 11%, 7%, 2%, 2%